## Crystal structures (calculated, from a machine-learned potential, ±0.05 eV/atom)

### LiMnH4P4O14
Space group P1 (No. 1), 24 atoms in the conventional cell
Cell: a = 5.323 Å, b = 6.755 Å, c = 7.649 Å, α = 87.22 °, β = 79.22 °, γ = 69.95 °
Li ×1 at 0.9540 0.9878 0.0364; neighbours 3 O at 2.00–2.07 Å
Mn ×1 at 0.5009 0.5009 0.9965; neighbours 6 O at 1.89–2.24 Å
P ×1 at 0.4222 0.2520 0.6813; neighbours 4 O at 1.49–1.59 Å
P ×1 at 0.9681 0.6577 0.7804; neighbours 4 O at 1.50–1.58 Å
P ×1 at 0.0342 0.3417 0.2154; neighbours 4 O at 1.50–1.58 Å
P ×1 at 0.5831 0.7478 0.3142; neighbours 4 O at 1.48–1.58 Å
H ×1 at 0.1288 0.8136 0.5629; neighbours 1 O at 1.00 Å
H ×1 at 0.3995 0.9437 0.6669; neighbours 1 O at 0.99 Å
H ×1 at 0.6059 0.0571 0.3361; neighbours 1 O at 1.00 Å
H ×1 at 0.8779 0.1892 0.4368; neighbours 1 O at 1.00 Å
O ×1 at 0.5765 0.3075 0.8069; neighbours 1 P at 1.51 Å, 1 Mn at 1.89 Å
O ×1 at 0.5670 0.2202 0.4930; neighbours 1 P at 1.49 Å
O ×1 at 0.1099 0.7033 0.9187; neighbours 1 P at 1.51 Å, 1 Li at 2.00 Å, 1 Mn at 2.23 Å
O ×1 at 0.3160 0.3396 0.1419; neighbours 1 P at 1.50 Å, 1 Mn at 1.90 Å
O ×1 at 0.1382 0.4360 0.6890; neighbours 2 P at 1.58 Å
O ×1 at 0.9450 0.8182 0.6277; neighbours 1 H at 1.00 Å, 1 P at 1.55 Å
O ×1 at 0.3347 0.0624 0.7540; neighbours 1 H at 0.99 Å, 1 P at 1.55 Å
O ×1 at 0.6736 0.9401 0.2449; neighbours 1 H at 1.00 Å, 1 P at 1.57 Å, 1 Li at 2.07 Å
O ×1 at 0.0613 0.1838 0.3704; neighbours 1 H at 1.00 Å, 1 P at 1.55 Å
O ×1 at 0.8682 0.5660 0.3047; neighbours 2 P at 1.58 Å
O ×1 at 0.6847 0.6598 0.8492; neighbours 1 P at 1.50 Å, 1 Mn at 1.89 Å
O ×1 at 0.8821 0.2938 0.0850; neighbours 1 P at 1.51 Å, 1 Li at 2.01 Å, 1 Mn at 2.24 Å
O ×1 at 0.4389 0.7804 0.5016; neighbours 1 P at 1.48 Å
O ×1 at 0.4291 0.6972 0.1861; neighbours 1 P at 1.51 Å, 1 Mn at 1.91 Å
Volume 253.8 Å³ per formula unit, formation energy -2.115 eV/atom

### LiMnH2P2O8
Space group P2_1/c (No. 14), 56 atoms in the conventional cell
Cell: a = 5.056 Å, b = 8.141 Å, c = 14.394 Å, β = 102.52 °
Li ×4 at 0.7624 0.9818 0.6851; neighbours 4 O at 2.00–2.29 Å
Mn ×4 at 0.7926 0.4380 0.6451; neighbours 6 O at 1.85–2.53 Å
P ×4 at 0.7284 0.6767 0.8220; neighbours 4 O at 1.52–1.56 Å
P ×4 at 0.7339 0.1583 0.9335; neighbours 4 O at 1.52–1.59 Å
H ×4 at 0.6188 0.2969 0.8117; neighbours 1 O at 0.99 Å
H ×4 at 0.8062 0.7239 0.9735; neighbours 1 O at 0.98 Å
O ×4 at 0.5770 0.1929 0.7074; neighbours 1 P at 1.52 Å, 1 Li at 2.02 Å, 1 Mn at 2.53 Å
O ×4 at 0.5610 0.0103 0.8952; neighbours 1 P at 1.52 Å, 1 Mn at 1.85 Å
O ×4 at 0.5949 0.3142 0.8773; neighbours 1 H at 0.99 Å, 1 P at 1.59 Å, 1 Li at 2.29 Å
O ×4 at 0.8085 0.6327 0.9297; neighbours 1 H at 0.98 Å, 1 P at 1.56 Å
O ×4 at 0.8409 0.5331 0.7727; neighbours 1 P at 1.54 Å, 1 Mn at 1.96 Å, 1 Li at 2.01 Å
O ×4 at 0.7301 0.3031 0.5365; neighbours 1 P at 1.52 Å, 1 Mn at 1.88 Å
O ×4 at 0.8677 0.8348 0.7988; neighbours 1 P at 1.54 Å, 1 Mn at 1.93 Å, 1 Li at 2.00 Å
O ×4 at 0.9814 0.6362 0.5824; neighbours 1 P at 1.52 Å, 1 Mn at 2.17 Å
Volume 144.6 Å³ per formula unit, formation energy -2.141 eV/atom

### Li2Mn2H12P2O15
Space group Cc (No. 9), 132 atoms in the conventional cell
Cell: a = 23.380 Å, b = 4.558 Å, c = 11.636 Å, β = 93.02 °
Li ×4 at 0.0959 0.9095 0.0938; neighbours 4 O at 1.89–2.06 Å
Li ×4 at 0.3982 0.4091 0.4074; neighbours 4 O at 1.89–2.06 Å
Mn ×4 at 0.2375 0.8310 0.1256; neighbours 6 O at 1.86–2.27 Å
Mn ×4 at 0.2565 0.3313 0.3762; neighbours 6 O at 1.86–2.27 Å
P ×4 at 0.1610 0.3749 0.2264; neighbours 4 O at 1.50–1.57 Å
P ×4 at 0.3329 0.8753 0.2754; neighbours 4 O at 1.50–1.57 Å
H ×4 at 0.0103 0.6028 0.1419; neighbours 1 O at 0.98 Å
H ×4 at 0.0311 0.2394 0.2438; neighbours 1 O at 0.97 Å
H ×4 at 0.1007 0.0226 0.3728; neighbours 1 O at 0.97 Å
H ×4 at 0.1188 0.7292 0.4259; neighbours 1 O at 0.97 Å
H ×4 at 0.2835 0.3551 0.0822; neighbours 1 O at 0.97 Å
H ×4 at 0.2105 0.8552 0.4198; neighbours 1 O at 0.97 Å
H ×4 at 0.3756 0.2321 0.0758; neighbours 1 O at 0.97 Å
H ×4 at 0.3936 0.5254 0.1292; neighbours 1 O at 0.97 Å
H ×4 at 0.4634 0.7348 0.2578; neighbours 1 O at 0.97 Å
H ×4 at 0.4835 0.1082 0.3536; neighbours 1 O at 0.98 Å
H ×4 at 0.4830 0.3380 0.0648; neighbours 1 O at 0.97 Å
H ×4 at 0.0116 0.8355 0.4337; neighbours 1 O at 0.97 Å
O ×4 at 0.0201 0.7633 0.0910; neighbours 2 H at 0.97 Å, 1 Li at 1.89 Å
O ×4 at 0.0955 0.9007 0.4400; neighbours 2 H at 0.97 Å, 1 Li at 1.99 Å
O ×4 at 0.1058 0.2064 0.2162; neighbours 1 P at 1.50 Å, 1 Li at 1.97 Å
O ×4 at 0.1764 0.4945 0.3487; neighbours 1 P at 1.55 Å, 1 Mn at 2.03 Å
O ×4 at 0.1627 0.6302 0.1391; neighbours 1 P at 1.55 Å, 1 Mn at 1.99 Å, 1 Li at 2.06 Å
O ×4 at 0.2132 0.1678 0.2086; neighbours 1 P at 1.57 Å, 2 Mn at 1.92–2.27 Å
O ×4 at 0.2262 0.0254 0.4596; neighbours 1 H at 0.97 Å, 2 Mn at 1.86–2.04 Å
O ×4 at 0.2677 0.5250 0.0423; neighbours 1 H at 0.97 Å, 2 Mn at 1.86–2.04 Å
O ×4 at 0.2806 0.6682 0.2931; neighbours 1 P at 1.57 Å, 2 Mn at 1.92–2.27 Å
O ×4 at 0.3311 0.1307 0.3627; neighbours 1 P at 1.55 Å, 1 Mn at 1.98 Å, 1 Li at 2.06 Å
O ×4 at 0.3176 0.9949 0.1530; neighbours 1 P at 1.55 Å, 1 Mn at 2.03 Å
O ×4 at 0.3880 0.7070 0.2858; neighbours 1 P at 1.50 Å, 1 Li at 1.97 Å
O ×4 at 0.3987 0.4041 0.0618; neighbours 2 H at 0.97 Å, 1 Li at 1.99 Å
O ×4 at 0.4743 0.2693 0.4048; neighbours 2 H at 0.97 Å, 1 Li at 1.89 Å
O ×4 at 0.4968 0.8568 0.2488; neighbours 2 H at 0.97 Å
Volume 309.6 Å³ per formula unit, formation energy -1.692 eV/atom

### Li2Mn2H3P3O12
Space group P2_1/c (No. 14), 88 atoms in the conventional cell
Cell: a = 12.114 Å, b = 11.905 Å, c = 7.382 Å, β = 91.92 °
Li ×4 at 0.2533 0.6943 0.8514; neighbours 3 O at 1.81–1.88 Å
Li ×4 at 0.2421 0.3582 0.3044; neighbours 4 O at 1.98–2.17 Å
Mn ×4 at 0.4973 0.4295 0.3066; neighbours 6 O at 2.05–2.44 Å
Mn ×4 at 0.1710 0.0552 0.2840; neighbours 5 O at 2.01–2.58 Å
P ×4 at 0.3807 0.1833 0.4468; neighbours 4 O at 1.52–1.60 Å
P ×4 at 0.2901 0.9338 0.0219; neighbours 4 O at 1.52–1.56 Å
P ×4 at 0.0124 0.6587 0.9315; neighbours 4 O at 1.48–1.59 Å
H ×4 at 0.4578 0.1509 0.1928; neighbours 1 O at 0.99 Å
H ×4 at 0.1046 0.8166 0.9556; neighbours 1 O at 1.02 Å
H ×4 at 0.9559 0.8347 0.1542; neighbours 1 O at 0.99 Å
O ×4 at 0.4556 0.1137 0.3130; neighbours 1 H at 0.99 Å, 1 P at 1.60 Å, 1 Mn at 2.44 Å
O ×4 at 0.3977 0.5446 0.4276; neighbours 1 P at 1.52 Å, 2 Mn at 2.05–2.32 Å
O ×4 at 0.3268 0.9137 0.2245; neighbours 1 P at 1.56 Å, 1 Li at 1.84 Å, 2 Mn at 2.16–2.58 Å
O ×4 at 0.4361 0.2039 0.9782; neighbours 1 P at 1.52 Å, 1 Mn at 2.18 Å
O ×4 at 0.3735 0.3867 0.1180; neighbours 1 P at 1.52 Å, 1 Mn at 2.08 Å, 1 Li at 2.17 Å
O ×4 at 0.2293 0.6684 0.4466; neighbours 1 P at 1.52 Å, 1 Li at 1.81 Å
O ×4 at 0.2661 0.1965 0.3561; neighbours 1 P at 1.53 Å, 1 Li at 1.98 Å, 1 Mn at 2.10 Å
O ×4 at 0.2141 0.0376 0.0158; neighbours 1 P at 1.54 Å, 1 Li at 2.03 Å, 1 Mn at 2.08 Å
O ×4 at 0.1207 0.6129 0.8682; neighbours 1 P at 1.51 Å, 1 Li at 1.88 Å, 1 Mn at 2.19 Å
O ×4 at 0.0255 0.7890 0.9659; neighbours 1 H at 1.02 Å, 1 P at 1.58 Å
O ×4 at 0.0340 0.1079 0.4044; neighbours 1 P at 1.48 Å, 1 Mn at 2.01 Å
O ×4 at 0.9226 0.8522 0.2710; neighbours 1 H at 0.99 Å, 1 P at 1.59 Å, 1 Li at 2.05 Å
Volume 266.0 Å³ per formula unit, formation energy -2.212 eV/atom

### Li4Mn2H3P4O16
Space group P1 (No. 1), 29 atoms in the conventional cell
Cell: a = 4.891 Å, b = 7.516 Å, c = 8.134 Å, α = 90.53 °, β = 91.67 °, γ = 101.23 °
Li ×1 at 0.1332 0.6878 0.6521; neighbours 4 O at 1.92–1.99 Å
Li ×1 at 0.3715 0.8399 0.1314; neighbours 4 O at 1.90–2.00 Å
Li ×1 at 0.6110 0.1640 0.8745; neighbours 5 O at 1.90–2.46 Å
Li ×1 at 0.8749 0.3106 0.3507; neighbours 4 O at 1.92–2.07 Å
Mn ×1 at 0.9984 0.4977 0.0028; neighbours 6 O at 1.92–2.20 Å
Mn ×1 at 0.4960 0.0021 0.4994; neighbours 6 O at 2.15–2.19 Å
P ×1 at 0.1195 0.2628 0.6731; neighbours 4 O at 1.50–1.61 Å
P ×1 at 0.3629 0.2351 0.1491; neighbours 4 O at 1.52–1.57 Å
P ×1 at 0.6368 0.7596 0.8501; neighbours 4 O at 1.51–1.58 Å
P ×1 at 0.8732 0.7382 0.3293; neighbours 4 O at 1.50–1.62 Å
H ×1 at 0.4508 0.4863 0.5997; neighbours 1 O at 0.97 Å
H ×1 at 0.5563 0.4921 0.3619; neighbours 1 O at 0.97 Å
H ×1 at 0.9600 0.9808 0.9861; neighbours 1 O at 1.02 Å
O ×1 at 0.0989 0.8178 0.4534; neighbours 1 P at 1.50 Å, 1 Li at 1.92 Å, 1 Mn at 2.18 Å
O ×1 at 0.9978 0.3095 0.8352; neighbours 1 P at 1.53 Å, 1 Mn at 1.95 Å, 1 Li at 2.03 Å
O ×1 at 0.1362 0.3557 0.1692; neighbours 1 P at 1.57 Å, 1 Mn at 1.92 Å, 1 Li at 1.97 Å
O ×1 at 0.2493 0.4559 0.5944; neighbours 1 H at 0.97 Å, 1 P at 1.61 Å, 1 Li at 1.99 Å
O ×1 at 0.4081 0.6694 0.9593; neighbours 1 P at 1.51 Å, 1 Li at 1.92 Å, 1 Mn at 2.20 Å
O ×1 at 0.5270 0.7982 0.6812; neighbours 1 P at 1.51 Å, 1 Li at 1.95 Å, 1 Mn at 2.16 Å
O ×1 at 0.2424 0.0528 0.0679; neighbours 1 P at 1.52 Å, 2 Li at 1.90–2.46 Å
O ×1 at 0.3504 0.1580 0.6953; neighbours 1 P at 1.50 Å, 1 Li at 1.90 Å, 1 Mn at 2.19 Å
O ×1 at 0.6473 0.8467 0.3051; neighbours 1 P at 1.51 Å, 1 Li at 1.92 Å, 1 Mn at 2.19 Å
O ×1 at 0.7677 0.9502 0.9297; neighbours 1 H at 1.02 Å, 1 P at 1.58 Å, 1 Li at 1.96 Å
O ×1 at 0.4726 0.2105 0.3237; neighbours 1 P at 1.53 Å, 1 Li at 1.97 Å, 1 Mn at 2.15 Å
O ×1 at 0.5952 0.3383 0.0459; neighbours 1 P at 1.52 Å, 1 Li at 1.92 Å, 1 Mn at 2.14 Å
O ×1 at 0.7379 0.5464 0.4095; neighbours 1 H at 0.97 Å, 1 P at 1.62 Å, 1 Li at 2.07 Å
O ×1 at 0.8665 0.6457 0.8330; neighbours 1 P at 1.55 Å, 1 Mn at 1.95 Å, 1 Li at 1.98 Å
O ×1 at 0.9931 0.6903 0.1667; neighbours 1 P at 1.53 Å, 1 Mn at 1.96 Å, 1 Li at 2.00 Å
O ×1 at 0.8939 0.1794 0.5504; neighbours 1 P at 1.50 Å, 1 Li at 1.92 Å, 1 Mn at 2.16 Å
Volume 293.1 Å³ per formula unit, formation energy -2.328 eV/atom

### LiMnH2PO5
Space group Pca2_1 (No. 29), 80 atoms in the conventional cell
Cell: a = 16.856 Å, b = 5.132 Å, c = 9.786 Å
Li ×4 at 0.6966 0.0308 0.1526; neighbours 4 O at 1.93–2.00 Å
Li ×4 at 0.4482 0.5932 0.4181; neighbours 4 O at 1.93–2.02 Å
Mn ×4 at 0.0055 0.9815 0.1742; neighbours 4 O at 2.03–2.09 Å
Mn ×4 at 0.7560 0.4180 0.3965; neighbours 4 O at 2.03–2.09 Å
P ×4 at 0.5966 0.5102 0.2269; neighbours 4 O at 1.53 Å
P ×4 at 0.8478 0.9248 0.3437; neighbours 4 O at 1.53 Å
H ×4 at 0.8768 0.5899 0.9935; neighbours 1 O at 0.98 Å
H ×4 at 0.8716 0.0988 0.0712; neighbours 1 O at 0.97 Å
H ×4 at 0.8158 0.7035 0.1029; neighbours 1 O at 0.99 Å
H ×4 at 0.5689 0.2183 0.4608; neighbours 1 O at 0.99 Å
O ×4 at 0.9217 0.0706 0.0236; neighbours 2 H at 0.97 Å, 1 Mn at 2.09 Å
O ×4 at 0.8259 0.5585 0.0384; neighbours 2 H at 0.98 Å, 1 Mn at 2.09 Å
O ×4 at 0.5485 0.3712 0.1145; neighbours 1 P at 1.54 Å, 1 Li at 1.93 Å, 1 Mn at 2.04 Å
O ×4 at 0.1056 0.1994 0.1918; neighbours 1 P at 1.54 Å, 1 Li at 1.97 Å, 1 Mn at 2.03 Å
O ×4 at 0.3038 0.0462 0.2074; neighbours 1 P at 1.53 Å, 1 Li at 1.93 Å
O ×4 at 0.6792 0.3821 0.2362; neighbours 1 P at 1.54 Å, 1 Li at 2.00 Å, 1 Mn at 2.04 Å
O ×4 at 0.4308 0.9497 0.3347; neighbours 1 P at 1.54 Å, 1 Li at 2.02 Å, 1 Mn at 2.04 Å
O ×4 at 0.5523 0.4777 0.3626; neighbours 1 P at 1.53 Å, 1 Li at 1.93 Å
O ×4 at 0.8563 0.6341 0.3793; neighbours 1 P at 1.54 Å, 1 Li at 1.98 Å, 1 Mn at 2.03 Å
O ×4 at 0.8000 0.0659 0.4558; neighbours 1 P at 1.54 Å, 1 Li at 1.94 Å, 1 Mn at 2.04 Å
Volume 105.8 Å³ per formula unit, formation energy -2.110 eV/atom

### Li3Mn2HP4O14
Space group P1 (No. 1), 24 atoms in the conventional cell
Cell: a = 4.947 Å, b = 5.034 Å, c = 12.427 Å, α = 81.42 °, β = 83.53 °, γ = 62.67 °
Li ×1 at 0.7863 0.2115 0.9333; neighbours 4 O at 1.91–2.06 Å
Li ×1 at 0.5366 0.0050 0.4900; neighbours 6 O at 2.01–2.46 Å
Li ×1 at 0.2165 0.7886 0.0680; neighbours 4 O at 1.95–2.05 Å
Mn ×1 at 0.5252 0.0688 0.2353; neighbours 6 O at 2.10–2.52 Å
Mn ×1 at 0.4751 0.9283 0.7669; neighbours 6 O at 2.08–2.45 Å
P ×1 at 0.8914 0.3925 0.3764; neighbours 4 O at 1.50–1.65 Å
P ×1 at 0.8551 0.4306 0.1448; neighbours 4 O at 1.51–1.62 Å
P ×1 at 0.1487 0.5687 0.8554; neighbours 4 O at 1.51–1.63 Å
P ×1 at 0.1029 0.5975 0.6272; neighbours 4 O at 1.50–1.64 Å
H ×1 at 0.4625 0.5268 0.5034; neighbours 1 O at 1.05 Å
O ×1 at 0.2341 0.2290 0.3735; neighbours 1 P at 1.51 Å, 1 Li at 2.01 Å, 1 Mn at 2.11 Å
O ×1 at 0.1611 0.4338 0.1380; neighbours 1 P at 1.51 Å, 1 Li at 1.99 Å, 1 Mn at 2.21 Å
O ×1 at 0.8447 0.1959 0.0841; neighbours 1 P at 1.52 Å, 2 Li at 1.91–2.05 Å, 1 Mn at 2.52 Å
O ×1 at 0.8023 0.2994 0.2681; neighbours 2 P at 1.62–1.65 Å, 1 Mn at 2.26 Å
O ×1 at 0.7311 0.2856 0.4690; neighbours 1 P at 1.50 Å, 1 Li at 2.02 Å
O ×1 at 0.4150 0.2583 0.8736; neighbours 1 P at 1.52 Å, 1 Li at 1.96 Å, 1 Mn at 2.17 Å
O ×1 at 0.7656 0.7310 0.3577; neighbours 1 P at 1.51 Å, 1 Mn at 2.10 Å, 1 Li at 2.17 Å
O ×1 at 0.2294 0.2624 0.6463; neighbours 1 P at 1.50 Å, 1 Mn at 2.08 Å, 1 Li at 2.46 Å
O ×1 at 0.5894 0.7421 0.1263; neighbours 1 P at 1.52 Å, 1 Li at 1.96 Å, 1 Mn at 2.17 Å
O ×1 at 0.2605 0.7038 0.5297; neighbours 1 H at 1.05 Å, 1 P at 1.53 Å, 1 Li at 2.44 Å
O ×1 at 0.1987 0.6977 0.7306; neighbours 2 P at 1.63 Å, 1 Mn at 2.27 Å
O ×1 at 0.1619 0.8056 0.9139; neighbours 1 P at 1.52 Å, 2 Li at 1.95–2.06 Å, 1 Mn at 2.45 Å
O ×1 at 0.8425 0.5664 0.8624; neighbours 1 P at 1.51 Å, 1 Li at 1.99 Å, 1 Mn at 2.20 Å
O ×1 at 0.7633 0.7707 0.6264; neighbours 1 P at 1.50 Å, 1 Li at 2.03 Å, 1 Mn at 2.13 Å
Volume 271.5 Å³ per formula unit, formation energy -2.451 eV/atom

### LiMnH8P3O13
Space group P-1 (No. 2), 52 atoms in the conventional cell
Cell: a = 7.376 Å, b = 7.570 Å, c = 9.870 Å, α = 81.74 °, β = 75.28 °, γ = 75.70 °
Li ×2 at 0.7534 0.8413 0.7822; neighbours 4 O at 1.96–2.21 Å
Mn ×1 at 0.0000 0.0000 0.0000; neighbours 6 O at 2.10–2.22 Å
Mn ×1 at 0.0000 0.5000 0.5000; neighbours 6 O at 2.06–2.29 Å
P ×2 at 0.3325 0.8153 0.7344; neighbours 4 O at 1.48–1.62 Å
P ×2 at 0.2408 0.8147 0.4664; neighbours 4 O at 1.47–1.63 Å
P ×2 at 0.5847 0.4515 0.7296; neighbours 4 O at 1.48–1.62 Å
H ×2 at 0.3704 0.9845 0.9532; neighbours 1 O at 0.97 Å
H ×2 at 0.7789 0.8369 0.4266; neighbours 1 O at 0.97 Å
H ×2 at 0.3278 0.8627 0.0897; neighbours 1 O at 0.99 Å
H ×2 at 0.9317 0.7213 0.2095; neighbours 1 O at 0.97 Å
H ×2 at 0.6789 0.6982 0.3919; neighbours 1 O at 0.97 Å
H ×2 at 0.8518 0.6585 0.0006; neighbours 1 O at 0.97 Å
H ×2 at 0.6591 0.6193 0.9981; neighbours 1 O at 0.98 Å
H ×2 at 0.0901 0.6107 0.0952; neighbours 1 O at 0.98 Å
O ×2 at 0.4808 0.8826 0.7758; neighbours 1 P at 1.48 Å, 1 Li at 1.97 Å
O ×2 at 0.2830 0.9865 0.0458; neighbours 2 H at 0.97 Å, 1 Li at 2.21 Å, 1 Mn at 2.22 Å
O ×2 at 0.1817 0.9662 0.3652; neighbours 1 P at 1.47 Å, 1 Li at 1.96 Å
O ×2 at 0.3387 0.8849 0.5708; neighbours 2 P at 1.61 Å
O ×2 at 0.1313 0.8642 0.8164; neighbours 1 P at 1.48 Å, 1 Mn at 2.10 Å
O ×2 at 0.9903 0.7241 0.1091; neighbours 2 H at 0.97 Å, 1 Mn at 2.22 Å
O ×2 at 0.8045 0.7212 0.3866; neighbours 2 H at 0.97 Å, 1 Mn at 2.29 Å
O ×2 at 0.7871 0.6204 0.9391; neighbours 2 H at 0.97 Å, 1 Li at 2.12 Å
O ×2 at 0.7545 0.5345 0.6740; neighbours 1 P at 1.49 Å, 1 Mn at 2.15 Å
O ×2 at 0.1038 0.7047 0.5516; neighbours 1 P at 1.49 Å, 1 Mn at 2.06 Å
O ×2 at 0.4297 0.6723 0.3862; neighbours 2 P at 1.62–1.63 Å
O ×2 at 0.3887 0.5985 0.7285; neighbours 2 P at 1.59 Å
O ×2 at 0.4367 0.6522 0.1302; neighbours 1 P at 1.48 Å
Volume 257.3 Å³ per formula unit, formation energy -1.850 eV/atom